## Relaxed crystal structure (calculated, from a machine-learned potential, ±0.03 eV/atom)

TlCoCl3
Space group Pbca (No. 61), 40 atoms in the conventional cell
Cell: a = 5.993 Å, b = 13.573 Å, c = 11.835 Å
Tl ×8 at 0.2408 0.8722 0.0819; neighbours 9 Cl at 3.27–3.45 Å
Co ×8 at 0.4404 0.8773 0.7500; neighbours 6 Cl at 2.42–2.45 Å
Cl ×8 at 0.1884 0.6219 0.0875; neighbours 2 Co at 2.43 Å, 3 Tl at 3.35–3.42 Å
Cl ×8 at 0.3107 0.2544 0.8304; neighbours 2 Co at 2.43 Å, 3 Tl at 3.35–3.42 Å
Cl ×8 at 0.1879 0.9995 0.8311; neighbours 2 Co at 2.42–2.44 Å, 3 Tl at 3.27–3.45 Å
Volume 120.3 Å³ per formula unit, formation energy -1.094 eV/atom